Isostructural MgEGe2O6, E = V, Cr, Mn, Fe, Co, Ni and Cu, P2_1/c (No. 14) (computed, ±0.03 eV/atom)

| compound | a (Å) | b (Å) | c (Å) | β (°) | volume per formula unit (Å³) | E–O distance (Å) | formation energy (eV/atom) |
| --- | --- | --- | --- | --- | --- | --- | --- |
| MgVGe2O6 | 9.768 | 9.027 | 5.340 | 104.3 | 114.1 | 2.07 | -2.288 |
| MgCrGe2O6 | 9.744 | 9.175 | 5.345 | 103.7 | 116.1 | 2.02 | -2.196 |
| MgMnGe2O6 | 9.795 | 9.131 | 5.390 | 104.5 | 116.7 | 2.08 | -2.288 |
| MgFeGe2O6 | 9.750 | 8.993 | 5.364 | 104.6 | 113.8 | 2.02 | -2.151 |
| MgCoGe2O6 | 9.694 | 8.924 | 5.348 | 104.0 | 112.2 | 2.03 | -2.116 |
| MgNiGe2O6 | 9.635 | 8.861 | 5.315 | 103.6 | 110.3 | 2.01 | -2.114 |
| MgCuGe2O6 | 9.541 | 9.080 | 5.287 | 101.8 | 112.1 | 1.97 | -1.985 |

---

Isostructural AMn2Ge2, A = La, Ce, Pr, Nd, Sm, Eu, Gd, Tb, Dy, Ho, Er, Tm, Yb and Lu, I4/mmm (No. 139) (±0.05 eV per atom)

| compound | a (Å) | c (Å) | volume per formula unit (Å³) | A–Ge distance (Å) | formation energy (eV per formula unit) |
| --- | --- | --- | --- | --- | --- |
| LaMn2Ge2 | 4.178 | 10.989 | 95.9 | 3.23 | -3.07 |
| CeMn2Ge2 | 4.103 | 10.869 | 91.5 | 3.17 | -3.05 |
| PrMn2Ge2 | 4.107 | 10.904 | 92.0 | 3.17 | -3.07 |
| NdMn2Ge2 | 4.077 | 10.903 | 90.6 | 3.15 | -3.06 |
| SmMn2Ge2 | 4.013 | 10.874 | 87.6 | 3.11 | -3.03 |
| EuMn2Ge2 | 4.200 | 10.969 | 96.8 | 3.24 | -2.37 |
| GdMn2Ge2 | 3.971 | 10.858 | 85.6 | 3.08 | -3.00 |
| TbMn2Ge2 | 3.951 | 10.850 | 84.7 | 3.07 | -2.99 |
| DyMn2Ge2 | 3.943 | 10.837 | 84.3 | 3.06 | -2.97 |
| HoMn2Ge2 | 3.932 | 10.835 | 83.8 | 3.05 | -2.95 |
| ErMn2Ge2 | 3.922 | 10.821 | 83.2 | 3.04 | -2.92 |
| TmMn2Ge2 | 3.915 | 10.806 | 82.8 | 3.04 | -2.85 |
| YbMn2Ge2 | 3.959 | 10.907 | 85.5 | 3.07 | -2.28 |
| LuMn2Ge2 | 3.894 | 10.775 | 81.7 | 3.02 | -2.75 |

---

Isostructural XMn6Ge6, X = Nd, Sm, Tb, Dy, Ho, Er, Tm and Yb, P6/mmm (No. 191) (±1.2 kcal/mol per atom)

compound  a (Å)  c (Å)  volume per formula unit (Å³)  formation energy from the elements (kcal/mol)
NdMn6Ge6  5.218  8.170  192.7                         -96
SmMn6Ge6  5.202  8.155  191.1                         -99
TbMn6Ge6  5.184  8.135  189.4                         -102
DyMn6Ge6  5.180  8.130  188.9                         -102
HoMn6Ge6  5.174  8.126  188.4                         -103
ErMn6Ge6  5.169  8.119  187.9                         -103
TmMn6Ge6  5.165  8.116  187.5                         -102
YbMn6Ge6  5.171  8.111  187.8                         -87

---

Relaxed crystal structures (±0.03 eV/atom)

### MnGeO3
Space group R-3 (No. 148), 30 atoms in the conventional cell
Cell: a = 5.000 Å, c = 14.261 Å
Mn ×6 at 0.3333 0.6667 0.3032; neighbours 6 O at 2.08–2.32 Å
Ge ×6 at 0.0000 0.0000 0.1568; neighbours 6 O at 1.86–1.93 Å
O ×18 at 0.3198 0.0362 0.2408; neighbours 2 Ge at 1.86–1.93 Å, 2 Mn at 2.08–2.32 Å
Volume 51.5 Å³ per formula unit, formation energy -2.082 eV/atom

### MnGeO3
Space group Pbca (No. 61), 80 atoms in the conventional cell
Cell: a = 5.458 Å, b = 19.204 Å, c = 9.208 Å
Mn ×8 at 0.3488 0.1225 0.0182; neighbours 6 O at 2.08–2.41 Å
Mn ×8 at 0.3578 0.3765 0.1546; neighbours 6 O at 2.10–2.25 Å
Ge ×8 at 0.7988 0.0272 0.1625; neighbours 4 O at 1.71–1.80 Å
Ge ×8 at 0.9674 0.7705 0.8431; neighbours 4 O at 1.72–1.79 Å
O ×8 at 0.1953 0.4369 0.3399; neighbours 1 Ge at 1.74 Å, 3 Mn at 2.17–2.25 Å
O ×8 at 0.6775 0.0681 0.0142; neighbours 1 Ge at 1.71 Å, 2 Mn at 2.08–2.13 Å
O ×8 at 0.1105 0.4452 0.6876; neighbours 2 Ge at 1.80 Å, 1 Mn at 2.41 Å
O ×8 at 0.9579 0.6907 0.5107; neighbours 1 Ge at 1.72 Å, 2 Mn at 2.10–2.14 Å
O ×8 at 0.9791 0.6806 0.8402; neighbours 1 Ge at 1.73 Å, 3 Mn at 2.14–2.22 Å
O ×8 at 0.3143 0.3060 0.7234; neighbours 2 Ge at 1.76–1.79 Å, 1 Mn at 2.34 Å
Volume 60.3 Å³ per formula unit, formation energy -2.084 eV/atom

### MnGe2O6
Space group C2/c (No. 15), 36 atoms in the conventional cell
Cell: a = 9.721 Å, b = 8.564 Å, c = 5.449 Å, β = 110.90 °
Mn ×4 at 0.0000 0.9131 0.7500; neighbours 6 O at 1.81–1.98 Å
Ge ×8 at 0.2022 0.5927 0.7581; neighbours 4 O at 1.72–1.78 Å
O ×8 at 0.1323 0.5249 0.4406; neighbours 2 Ge at 1.72 Å
O ×8 at 0.1468 0.2135 0.2408; neighbours 1 Ge at 1.74 Å, 1 Mn at 1.81 Å
O ×8 at 0.3978 0.5798 0.8716; neighbours 1 Ge at 1.78 Å, 2 Mn at 1.94–1.98 Å
Volume 105.9 Å³ per formula unit, formation energy -1.811 eV/atom

### Mn2GeO4
Space group Pbam (No. 55), 14 atoms in the conventional cell
Cell: a = 5.240 Å, b = 9.239 Å, c = 2.937 Å
Mn ×4 at 0.4370 0.3229 0.5000; neighbours 6 O at 2.14–2.31 Å
Ge ×2 at 0.5000 0.0000 0.0000; neighbours 6 O at 1.86–1.94 Å
O ×4 at 0.1309 0.3128 0.0000; neighbours 1 Ge at 1.86 Å, 4 Mn at 2.18 Å
O ×4 at 0.2704 0.0438 0.5000; neighbours 2 Ge at 1.94 Å, 2 Mn at 2.14–2.31 Å
Volume 71.1 Å³ per formula unit, formation energy -2.072 eV/atom

### MnGe2O6
Space group P2_1/c (No. 14), 36 atoms in the conventional cell
Cell: a = 9.255 Å, b = 8.588 Å, c = 5.410 Å, β = 102.54 °
Mn ×4 at 0.2482 0.3380 0.4771; neighbours 6 O at 1.80–2.00 Å
Ge ×4 at 0.0530 0.6580 0.3161; neighbours 4 O at 1.72–1.78 Å
Ge ×4 at 0.4502 0.6570 0.7082; neighbours 4 O at 1.72–1.79 Å
O ×4 at 0.3875 0.7076 0.9746; neighbours 2 Ge at 1.72 Å
O ×4 at 0.1276 0.7303 0.6120; neighbours 2 Ge at 1.72 Å
O ×4 at 0.3918 0.0329 0.1377; neighbours 1 Ge at 1.73 Å, 1 Mn at 1.80 Å
O ×4 at 0.1063 0.0346 0.8023; neighbours 1 Ge at 1.73 Å, 1 Mn at 1.81 Å
O ×4 at 0.8568 0.6715 0.2456; neighbours 1 Ge at 1.78 Å, 2 Mn at 1.96–1.98 Å
O ×4 at 0.6475 0.6714 0.7939; neighbours 1 Ge at 1.79 Å, 2 Mn at 1.92–2.00 Å
Volume 104.9 Å³ per formula unit, formation energy -1.811 eV/atom

### PrMnGeO5
Space group P-1 (No. 2), 16 atoms in the conventional cell
Cell: a = 5.614 Å, b = 5.700 Å, c = 6.936 Å, α = 106.31 °, β = 99.47 °, γ = 107.19 °
Pr ×2 at 0.3485 0.1913 0.7215; neighbours 8 O at 2.30–2.67 Å
Mn ×1 at 0.0000 0.5000 0.0000; neighbours 6 O at 1.87–2.23 Å
Mn ×1 at 0.0000 0.5000 0.5000; neighbours 6 O at 1.86–2.28 Å
Ge ×2 at 0.6946 0.8369 0.7648; neighbours 4 O at 1.73–1.77 Å
O ×2 at 0.9322 0.5838 0.2608; neighbours 2 Mn at 1.86 Å, 1 Pr at 2.30 Å
O ×2 at 0.2704 0.8495 0.0791; neighbours 1 Ge at 1.74 Å, 1 Mn at 1.97 Å, 1 Pr at 2.46 Å
O ×2 at 0.0617 0.1692 0.3652; neighbours 1 Ge at 1.76 Å, 1 Mn at 2.01 Å, 2 Pr at 2.44–2.67 Å
O ×2 at 0.5799 0.2428 0.4410; neighbours 1 Ge at 1.77 Å, 1 Mn at 2.28 Å, 2 Pr at 2.55–2.59 Å
O ×2 at 0.3248 0.3676 0.0901; neighbours 1 Ge at 1.73 Å, 1 Mn at 2.23 Å, 2 Pr at 2.46–2.51 Å
Volume 98.0 Å³ per formula unit, formation energy -2.657 eV/atom

### Y2MnGe4O12
Space group Cmme (No. 67), 76 atoms in the conventional cell
Cell: a = 13.913 Å, b = 14.041 Å, c = 4.958 Å
Y ×4 at 0.2500 0.2500 0.0000; neighbours 6 O at 2.19–2.41 Å
Y ×4 at 0.7500 0.0000 0.0000; neighbours 8 O at 2.34–2.36 Å
Mn ×4 at 0.5000 0.0000 0.0000; neighbours 6 O at 2.12–2.50 Å
Ge ×16 at 0.6126 0.8656 0.4940; neighbours 4 O at 1.71–1.82 Å
O ×16 at 0.6151 0.0529 0.7626; neighbours 1 Ge at 1.71 Å, 1 Mn at 2.12 Å, 1 Y at 2.34 Å
O ×16 at 0.1966 0.1326 0.7497; neighbours 1 Ge at 1.72 Å, 2 Y at 2.19–2.36 Å
O ×8 at 0.5000 0.1321 0.3380; neighbours 2 Ge at 1.77 Å, 1 Mn at 2.50 Å
O ×8 at 0.6243 0.7500 0.3333; neighbours 2 Ge at 1.82 Å, 1 Y at 2.41 Å
Volume 242.1 Å³ per formula unit, formation energy -2.605 eV/atom

### ZnMnGe2O6
Space group P2_1/c (No. 14), 40 atoms in the conventional cell
Cell: a = 9.660 Å, b = 9.314 Å, c = 5.459 Å, β = 102.91 °
Mn ×4 at 0.7467 0.3484 0.9704; neighbours 6 O at 2.12–2.26 Å
Zn ×4 at 0.7467 0.4964 0.4651; neighbours 4 O at 1.94–2.10 Å
Ge ×4 at 0.5594 0.6655 0.8104; neighbours 4 O at 1.72–1.78 Å
Ge ×4 at 0.9504 0.6609 0.2581; neighbours 4 O at 1.72–1.77 Å
O ×4 at 0.8792 0.7214 0.5111; neighbours 2 Ge at 1.75 Å
O ×4 at 0.6100 0.6869 0.1428; neighbours 2 Ge at 1.78 Å
O ×4 at 0.8736 0.0067 0.7236; neighbours 1 Ge at 1.72 Å, 1 Zn at 1.99 Å, 1 Mn at 2.12 Å
O ×4 at 0.6423 0.9846 0.2294; neighbours 1 Ge at 1.72 Å, 1 Zn at 1.94 Å, 1 Mn at 2.14 Å
O ×4 at 0.3742 0.6624 0.7403; neighbours 1 Ge at 1.74 Å, 1 Zn at 2.06 Å, 2 Mn at 2.17–2.26 Å
O ×4 at 0.1341 0.6648 0.3156; neighbours 1 Ge at 1.73 Å, 1 Zn at 2.10 Å, 2 Mn at 2.14–2.24 Å
Volume 119.7 Å³ per formula unit, formation energy -2.005 eV/atom

---

MnGe2O6 polymorphs (±7 meV/atom)

1) P2_1/c, 104.9 Å³ per formula unit, relative energy 0 meV/atom; a = 9.255 Å, b = 8.588 Å, c = 5.410 Å, β = 102.5 °
   Mn: 6 O at 1.80–2.00 Å
   Ge: 4 O at 1.72–1.79 Å
   O: 1 to 2 Ge at 1.72–1.79 Å, 0 to 2 Mn at 1.80–2.00 Å

2) C2/c, 105.9 Å³ per formula unit, relative energy 0 meV/atom; a = 9.721 Å, b = 8.564 Å, c = 5.449 Å, β = 110.9 °
   Mn: 6 O at 1.81–1.98 Å
   Ge: 4 O at 1.72–1.78 Å
   O: 1 to 2 Ge at 1.72–1.78 Å, 0 to 2 Mn at 1.81–1.98 Å

---

Isostructural M2MnGe4O12, M = Dy, Ho, Er and Tm, Cmme (No. 67) (±0.7 kcal/mol per atom)

- Dy2MnGe4O12: a 13.934 Å, b 14.079 Å, c 4.967 Å, M–O distance 2.20 Å, formation energy -1131 kcal/mol
- Ho2MnGe4O12: a 13.906 Å, b 14.043 Å, c 4.955 Å, M–O distance 2.19 Å, formation energy -1134 kcal/mol
- Er2MnGe4O12: a 13.880 Å, b 14.012 Å, c 4.947 Å, M–O distance 2.18 Å, formation energy -1137 kcal/mol
- Tm2MnGe4O12: a 13.854 Å, b 13.972 Å, c 4.939 Å, M–O distance 2.17 Å, formation energy -1137 kcal/mol

---

Isostructural TMnGe, T = Gd, Tb, Dy, Ho, Er and Tm, Pnma (No. 62) (±5 kJ/mol per atom)

compound  a (Å)  b (Å)  c (Å)  volume per formula unit (Å³)  energy of formation (kJ/mol)
GdMnGe    7.133  4.147  8.174  60.4                          -193
TbMnGe    7.080  4.117  8.166  59.5                          -196
DyMnGe    7.048  4.097  8.141  58.8                          -197
HoMnGe    7.021  4.077  8.128  58.2                          -198
ErMnGe    6.995  4.057  8.112  57.6                          -199
TmMnGe    6.973  4.045  8.084  57.0                          -196

---

Relaxed crystal structures

NbMnGe
Space group P-62m (No. 189), 9 atoms in the conventional cell
Cell: a = 6.580 Å, c = 3.583 Å
Mn ×3; neighbours 4 Ge at 2.43–2.51 Å, 4 Mn at 2.85–3.58 Å, 6 Nb at 2.86–2.96 Å
Nb ×3; neighbours 5 Ge at 2.68–2.71 Å, 6 Mn at 2.86–2.96 Å, 6 Nb at 3.44–3.58 Å
Ge ×2; neighbours 3 Mn at 2.51 Å, 6 Nb at 2.68 Å
Ge ×1; neighbours 6 Mn at 2.43 Å, 3 Nb at 2.71 Å
Volume 44.8 Å³ per formula unit, formation energy -134 kJ/mol
Same arrangement of atoms: TiRuP

---

Nb2Mn9Ge8
Space group Pnma (No. 62), 76 atoms in the conventional cell
Cell: a = 13.261 Å, b = 5.088 Å, c = 16.054 Å
Mn ×8; neighbours 5 Ge at 2.48–2.51 Å, 7 Mn at 2.49–3.00 Å, 1 Nb at 3.11 Å
Mn ×8; neighbours 5 Mn at 2.54–3.16 Å, 6 Ge at 2.58–2.61 Å, 3 Nb at 3.11–3.20 Å
Mn ×4; neighbours 7 Ge at 2.53–2.78 Å, 9 Mn at 2.99–3.34 Å
Mn ×4; neighbours 6 Ge at 2.44–2.72 Å, 5 Mn at 2.78–3.00 Å, 3 Nb at 3.13–3.31 Å
Mn ×4; neighbours 6 Ge at 2.48–2.88 Å, 8 Mn at 2.67–3.18 Å, 1 Nb at 3.34 Å
Mn ×4; neighbours 6 Ge at 2.49–2.89 Å, 6 Mn at 2.67–3.34 Å, 3 Nb at 3.07–3.28 Å
Mn ×4; neighbours 6 Ge at 2.42–2.71 Å, 8 Mn at 2.78–3.12 Å
Nb ×4; neighbours 7 Ge at 2.60–2.79 Å, 7 Mn at 3.11–3.28 Å, 2 Nb at 3.16 Å
Nb ×4; neighbours 7 Ge at 2.67–2.82 Å, 8 Mn at 3.07–3.34 Å, 2 Nb at 3.16 Å
Ge ×8; neighbours 5 Mn at 2.49–2.61 Å, 2 Ge at 2.49–2.60 Å, 2 Nb at 2.68–2.72 Å
Ge ×4; neighbours 7 Mn at 2.51–2.71 Å, 1 Nb at 2.76 Å
Ge ×4; neighbours 7 Mn at 2.50–2.72 Å, 1 Nb at 2.60 Å
Ge ×4; neighbours 5 Mn at 2.49–2.61 Å, 4 Nb at 2.67–2.79 Å
Ge ×4; neighbours 9 Mn at 2.48–2.89 Å, 1 Nb at 2.76 Å
Ge ×4; neighbours 6 Mn at 2.47–2.58 Å, 3 Nb at 2.61–2.82 Å
Ge ×4; neighbours 9 Mn at 2.42–2.78 Å
Volume 270.8 Å³ per formula unit, formation energy -479 kJ/mol

---

Nb7Mn4Ge8
Space group Pnma (No. 62), 76 atoms in the conventional cell
Cell: a = 13.752 Å, b = 5.194 Å, c = 16.528 Å
Mn ×8; neighbours 6 Ge at 2.57–2.63 Å, 4 Mn at 2.58–3.16 Å, 4 Nb at 3.08–3.36 Å
Mn ×4; neighbours 6 Ge at 2.49–2.76 Å, 3 Mn at 2.86–3.00 Å, 5 Nb at 3.05–3.36 Å
Mn ×4; neighbours 6 Ge at 2.48–2.80 Å, 3 Mn at 2.86–3.16 Å, 5 Nb at 2.96–3.22 Å
Nb ×8; neighbours 6 Nb at 2.56–3.26 Å, 5 Ge at 2.64–2.70 Å, 2 Mn at 2.96–3.05 Å
Nb ×4; neighbours 7 Ge at 2.61–2.88 Å, 5 Nb at 3.06–3.41 Å, 4 Mn at 3.22–3.36 Å
Nb ×4; neighbours 7 Ge at 2.59–2.82 Å, 6 Mn at 3.08–3.22 Å, 3 Nb at 3.24–3.40 Å
Nb ×4; neighbours 7 Ge at 2.75–2.92 Å, 7 Nb at 3.12–3.43 Å, 3 Mn at 3.32–3.36 Å
Nb ×4; neighbours 6 Ge at 2.61–2.99 Å, 8 Nb at 2.87–3.43 Å, 1 Mn at 3.15 Å
Nb ×4; neighbours 6 Ge at 2.64–2.95 Å, 9 Nb at 2.87–3.41 Å
Ge ×8; neighbours 2 Mn at 2.49–2.54 Å, 2 Ge at 2.53–2.66 Å, 5 Nb at 2.72–2.76 Å
Ge ×4; neighbours 4 Mn at 2.60–2.80 Å, 4 Nb at 2.61–2.83 Å
Ge ×4; neighbours 4 Mn at 2.59–2.76 Å, 4 Nb at 2.59–2.78 Å
Ge ×4; neighbours 5 Mn at 2.52–2.63 Å, 4 Nb at 2.73–2.82 Å
Ge ×4; neighbours 10 Nb at 2.61–2.99 Å
Ge ×4; neighbours 3 Mn at 2.54–2.58 Å, 6 Nb at 2.60–2.92 Å
Ge ×4; neighbours 4 Mn at 2.48–2.58 Å, 5 Nb at 2.63–2.88 Å
Volume 295.1 Å³ per formula unit, formation energy -755 kJ/mol

---

NdMn6Ge6
Space group P6/mmm (No. 191), 13 atoms in the conventional cell
Cell: a = 5.218 Å, c = 8.170 Å
Nd ×1; neighbours 8 Ge at 2.84–3.01 Å, 12 Mn at 3.32 Å
Mn ×6; neighbours 6 Ge at 2.52–2.72 Å, 4 Mn at 2.61 Å, 2 Nd at 3.32 Å
Ge ×2; neighbours 6 Mn at 2.55 Å, 3 Nd at 3.01 Å
Ge ×2; neighbours 6 Mn at 2.52 Å
Ge ×2; neighbours 1 Ge at 2.49 Å, 6 Mn at 2.72 Å, 1 Nd at 2.84 Å
Volume 192.7 Å³ per formula unit, formation energy -401 kJ/mol
Same arrangement of atoms: TbCo6Ge6, HoCo6Ge6, LuFe6Ge6, MgNi6Ge6

---

NdMnGe
Space group P4/nmm (No. 129), 6 atoms in the conventional cell
Cell: a = 4.161 Å, c = 7.294 Å
Nd ×2; neighbours 5 Ge at 3.06–3.20 Å, 4 Mn at 3.23 Å, 8 Nd at 3.76–4.16 Å
Mn ×2; neighbours 4 Ge at 2.64 Å, 4 Mn at 2.94 Å, 4 Nd at 3.23 Å
Ge ×2; neighbours 4 Mn at 2.64 Å, 5 Nd at 3.06–3.20 Å
Volume 63.2 Å³ per formula unit, formation energy -188 kJ/mol
Same arrangement of atoms: NaAlGe

---

NdMn2Ge2
Space group I4/mmm (No. 139), 10 atoms in the conventional cell
Cell: a = 4.077 Å, c = 10.903 Å
Nd ×2; neighbours 8 Ge at 3.15 Å, 8 Mn at 3.40 Å, 4 Nd at 4.08 Å
Mn ×4; neighbours 4 Ge at 2.50 Å, 4 Mn at 2.88 Å, 4 Nd at 3.40 Å
Ge ×4; neighbours 4 Mn at 2.50 Å, 1 Ge at 2.55 Å, 4 Nd at 3.15 Å
Volume 90.6 Å³ per formula unit, formation energy -295 kJ/mol
Same arrangement of atoms: NdFe2Ge2, DyFe2Ge2, SmZn2Al2, GdCr2Si2